Crystal structure (calculated, from a machine-learned potential, ±3 kJ/mol per atom)

### ErOF
Space group R-3m (No. 166), 18 atoms in the conventional cell
Cell: a = 3.760 Å, c = 18.720 Å
Er ×6 at 0.6667 0.3333 0.0748; neighbours 4 O at 2.24 Å, 4 F at 2.40 Å
O ×6 at 0.3333 0.6667 0.2879; neighbours 4 Er at 2.24 Å
F ×6 at 0.6667 0.3333 0.2028; neighbours 4 Er at 2.40 Å
Volume 38.2 Å³ per formula unit, formation energy -1217 kJ/mol
Same arrangement of atoms: NdOF, SmOF, DyOF, YOF